## Crystal structures of Mo2WSe6 (calculated, machine-learned potential, ±7 meV/atom)

A) P-6m2, 265.4 Å³ per formula unit, relative energy 1 meV/atom
   Mo: 6 Se at 2.52 Å
   W: 6 Se at 2.52 Å
   Se: 0 to 3 W at 2.52 Å, 0 to 3 Mo at 2.52 Å

B) P3m1, 265.1 Å³ per formula unit, relative energy 0 meV/atom
   Mo: 6 Se at 2.52 Å
   W: 6 Se at 2.52 Å
   Se: 0 to 3 Mo at 2.52 Å, 0 to 3 W at 2.52 Å

---

## Crystal structures of Mo2WTe2S4 (±6 kJ/mol)

1) P3m1, 268.1 Å³ per formula unit, energy above the lowest 0.0 kJ/mol; a = 3.259 Å, c = 29.146 Å
   Te: 3 Mo at 2.68 Å, 6 Te at 3.26 Å
   Mo: 0 to 6 S at 2.42 Å, 0 to 6 Te at 2.68 Å, 0 to 6 Mo at 3.26 Å
   W: 6 S at 2.43 Å
   S: 0 to 3 Mo at 2.42 Å, 0 to 3 W at 2.43 Å

2) P-6m2, 268.2 Å³ per formula unit, energy above the lowest 42.3 kJ/mol; a = 3.266 Å, c = 29.039 Å
   Te: 3 W at 2.68 Å, 6 Te at 3.27 Å
   Mo: 6 S at 2.43 Å
   W: 6 Te at 2.68 Å, 6 W at 3.27 Å
   S: 3 Mo at 2.43 Å

3) P3m1, 258.0 Å³ per formula unit, energy above the lowest 3.4 kJ/mol; a = 3.259 Å, c = 28.053 Å
   Te: 3 Mo at 2.67 Å, 6 Te at 3.26 Å
   Mo: 0 to 6 S at 2.42 Å, 0 to 6 Te at 2.67 Å, 0 to 6 Mo at 3.26 Å
   W: 6 S at 2.43 Å
   S: 0 to 3 W at 2.43 Å, 0 to 3 Mo at 2.42 Å

4) P3m1, 258.8 Å³ per formula unit, energy above the lowest 45.6 kJ/mol; a = 3.265 Å, c = 28.031 Å
   Te: 3 W at 2.68 Å, 6 Te at 3.27 Å
   Mo: 6 S at 2.43 Å
   W: 6 Te at 2.68 Å, 6 W at 3.27 Å
   S: 3 Mo at 2.43 Å

5) P3m1, 257.8 Å³ per formula unit, energy above the lowest 2.1 kJ/mol; a = 3.260 Å, c = 28.014 Å
   Te: 3 Mo at 2.67 Å, 6 Te at 3.26 Å
   Mo: 0 to 6 Te at 2.67 Å, 0 to 6 Mo at 3.26 Å, 0 to 6 S at 2.42 Å
   W: 6 S at 2.43 Å
   S: 0 to 3 Mo at 2.42 Å, 0 to 3 W at 2.43 Å

---

## Crystal structures of Mo2WTe2Se2S2

a) P3m1, 271.9 Å³ per formula unit, relative energy 1.5 kJ/mol
   Te: 3 Mo at 2.68 Å, 6 Te at 3.30 Å
   Mo: 0 to 6 Te at 2.68 Å, 0 to 6 Mo at 3.30 Å, 0 to 6 Se at 2.53 Å
   W: 6 S at 2.44 Å
   Se: 3 Mo at 2.53 Å
   S: 3 W at 2.44 Å

b) P3m1, 279.2 Å³ per formula unit, relative energy 17.6 kJ/mol
   Te: 3 Mo at 2.68 Å, 6 Te at 3.30 Å
   Mo: 0 to 6 S at 2.44 Å, 0 to 6 Te at 2.68 Å, 0 to 6 Mo at 3.30 Å
   W: 6 Se at 2.53 Å
   Se: 3 W at 2.53 Å
   S: 3 Mo at 2.44 Å

c) P3m1, 268.9 Å³ per formula unit, relative energy 19.2 kJ/mol
   Te: 3 Mo at 2.68 Å, 6 Te at 3.31 Å
   Mo: 0 to 6 Te at 2.68 Å, 0 to 6 Mo at 3.31 Å, 0 to 6 S at 2.44 Å
   W: 6 Se at 2.53 Å
   Se: 3 W at 2.53 Å
   S: 3 Mo at 2.44 Å

d) P3m1, 278.5 Å³ per formula unit, relative energy 41.0 kJ/mol
   Te: 3 W at 2.69 Å, 6 Te at 3.31 Å
   Mo: 0 to 6 S at 2.44 Å, 0 to 6 Se at 2.53 Å
   W: 6 Te at 2.69 Å, 6 W at 3.31 Å
   Se: 3 Mo at 2.53 Å
   S: 3 Mo at 2.44 Å

e) P3m1, 268.9 Å³ per formula unit, relative energy 3.2 kJ/mol
   Te: 3 Mo at 2.68 Å, 6 Te at 3.30 Å
   Mo: 0 to 6 Se at 2.52 Å, 0 to 6 Te at 2.68 Å, 0 to 6 Mo at 3.30 Å
   W: 6 S at 2.44 Å
   Se: 3 Mo at 2.52 Å
   S: 3 W at 2.44 Å

f) P3m1, 277.1 Å³ per formula unit, relative energy 0.0 kJ/mol
   Te: 3 Mo at 2.68 Å, 6 Te at 3.30 Å
   Mo: 0 to 6 Se at 2.52 Å, 0 to 6 Te at 2.68 Å, 0 to 6 Mo at 3.30 Å
   W: 6 S at 2.44 Å
   Se: 3 Mo at 2.52 Å
   S: 3 W at 2.44 Å

---

## Crystal structures of Mo2WTe2Se4 (±7 meV/atom)

1) P3m1, 289.2 Å³ per formula unit, energy above the lowest 0 meV/atom
   Te: 3 Mo at 2.69 Å
   Mo: 0 to 6 Se at 2.54 Å, 0 to 6 Te at 2.69 Å, 0 to 6 Mo at 3.35 Å
   W: 6 Se at 2.54 Å
   Se: 0 to 3 Mo at 2.54 Å, 0 to 3 W at 2.54 Å

2) P3m1, 282.7 Å³ per formula unit, energy above the lowest 1 meV/atom
   Te: 3 Mo at 2.68 Å
   Mo: 0 to 6 Te at 2.68 Å, 0 to 6 Mo at 3.35 Å, 0 to 6 Se at 2.54 Å
   W: 6 Se at 2.54 Å
   Se: 0 to 3 Mo at 2.54 Å, 0 to 3 W at 2.54 Å

3) P-6m2, 289.1 Å³ per formula unit, energy above the lowest 26 meV/atom
   Te: 3 W at 2.69 Å
   Mo: 6 Se at 2.54 Å
   W: 6 Te at 2.69 Å, 6 W at 3.35 Å
   Se: 3 Mo at 2.54 Å

4) P3m1, 283.2 Å³ per formula unit, energy above the lowest 2 meV/atom
   Te: 3 Mo at 2.68 Å
   Mo: 0 to 6 Se at 2.54 Å, 0 to 6 Te at 2.68 Å, 0 to 6 Mo at 3.35 Å
   W: 6 Se at 2.54 Å
   Se: 0 to 3 W at 2.54 Å, 0 to 3 Mo at 2.54 Å

---

## Crystal structures of Mo2WTe4S2 (±6 kJ/mol)

1) P-6m2, 286.3 Å³ per formula unit, relative energy 2.3 kJ/mol
   Te: 3 Mo at 2.69 Å
   Mo: 6 Te at 2.69 Å, 6 Mo at 3.38 Å
   W: 6 S at 2.46 Å
   S: 3 W at 2.46 Å
2) P3m1, 296.7 Å³ per formula unit, relative energy 38.7 kJ/mol
   Te: 0 to 3 W at 2.70 Å, 0 to 3 Mo at 2.69 Å
   Mo: 0 to 6 S at 2.46 Å, 0 to 6 Te at 2.69 Å, 0 to 6 Mo at 3.38 Å
   W: 6 Te at 2.70 Å, 6 W at 3.38 Å
   S: 3 Mo at 2.46 Å
3) P3m1, 286.4 Å³ per formula unit, relative energy 39.4 kJ/mol
   Te: 0 to 3 Mo at 2.69 Å, 0 to 3 W at 2.69 Å
   Mo: 0 to 6 Te at 2.69 Å, 0 to 6 Mo at 3.39 Å, 0 to 6 S at 2.46 Å
   W: 6 Te at 2.69 Å, 6 W at 3.39 Å
   S: 3 Mo at 2.46 Å
4) P3m1, 296.1 Å³ per formula unit, relative energy 0.0 kJ/mol
   Te: 3 Mo at 2.69 Å
   Mo: 6 Te at 2.69 Å, 6 Mo at 3.37 Å
   W: 6 S at 2.46 Å
   S: 3 W at 2.46 Å

---

## Crystal structures of Mo2WTe4Se2 (±1.4 kcal/mol)

1) P-6m2, 301.9 Å³ per formula unit, energy above the lowest 0.4 kcal/mol; a = 3.426 Å, c = 29.698 Å
   Te: 3 Mo at 2.70 Å
   Mo: 6 Te at 2.70 Å, 6 Mo at 3.43 Å
   W: 6 Se at 2.56 Å
   Se: 3 W at 2.56 Å
2) P3m1, 301.1 Å³ per formula unit, energy above the lowest 5.4 kcal/mol; a = 3.432 Å, c = 29.530 Å
   Te: 0 to 3 Mo at 2.70 Å, 0 to 3 W at 2.70 Å
   Mo: 0 to 6 Te at 2.70 Å, 0 to 6 Mo at 3.43 Å, 0 to 6 Se at 2.56 Å
   W: 6 Te at 2.70 Å, 6 W at 3.43 Å
   Se: 3 Mo at 2.56 Å
3) P3m1, 308.0 Å³ per formula unit, energy above the lowest 0.0 kcal/mol; a = 3.426 Å, c = 30.296 Å
   Te: 3 Mo at 2.70 Å
   Mo: 6 Te at 2.70 Å, 6 Mo at 3.43 Å
   W: 6 Se at 2.56 Å
   Se: 3 W at 2.56 Å
4) P3m1, 307.7 Å³ per formula unit, energy above the lowest 5.2 kcal/mol; a = 3.430 Å, c = 30.203 Å
   Te: 0 to 3 W at 2.70 Å, 0 to 3 Mo at 2.70 Å
   Mo: 0 to 6 Se at 2.56 Å, 0 to 6 Te at 2.70 Å, 0 to 6 Mo at 3.43 Å
   W: 6 Te at 2.70 Å, 6 W at 3.43 Å
   Se: 3 Mo at 2.56 Å